Isostructural ECuGeAs, E = Ti, Zr and Hf, P4/nmm (No. 129) (computed, machine-learned potential, ±0.05 eV per atom)

| compound | a (Å) | c (Å) | volume per formula unit (Å³) | E–As distance (Å) | energy of formation (eV per formula unit) |
| --- | --- | --- | --- | --- | --- |
| TiCuGeAs | 3.610 | 9.243 | 60.2 | 2.68 | −1.98 |
| ZrCuGeAs | 3.697 | 9.590 | 65.5 | 2.77 | −2.85 |
| HfCuGeAs | 3.678 | 9.569 | 64.7 | 2.76 | −2.54 |


Isostructural GCuSiAs, G = Ti, Zr and Hf, P4/nmm (No. 129) (±5 kJ/mol per atom)

compound,a (Å),c (Å),energy of formation (kJ/mol)
TiCuSiAs,3.535,9.266,-203
ZrCuSiAs,3.640,9.615,-275
HfCuSiAs,3.617,9.608,-250